Relaxed crystal structures (calculated, machine-learned potential, ±0.05 eV per atom)

### NaGaTa3SiP5O24
Space group P1 (No. 1), 105 atoms in the conventional cell
Cell: a = 8.590 Å, b = 8.599 Å, c = 22.096 Å, α = 89.75 °, β = 89.85 °, γ = 60.07 °
Na: neighbours 6 O at 2.30–2.68 Å
Ta: neighbours 6 O at 1.87–2.05 Å
Ga: neighbours 6 O at 1.85–2.01 Å
Si: neighbours 4 O at 1.56–1.64 Å
P: neighbours 4 O at 1.49–1.57 Å
O: neighbours 0 to 1 P at 1.49–1.57 Å, 0 to 1 Ta at 1.87–2.05 Å, 0 to 1 Si at 1.56–1.64 Å, 0 to 1 Ga at 1.85–2.01 Å, 0 to 1 Na at 2.30–2.68 Å
Volume 471.5 Å³ per formula unit, formation energy −96.81 eV per formula unit

---

### LaAgAs2
Space group Pbcm (No. 57), 32 atoms in the conventional cell
Cell: a = 6.045 Å, b = 20.983 Å, c = 5.931 Å
La ×4 at 0.0412 0.6369 0.2500; neighbours 8 As at 2.96–3.80 Å, 4 Ag at 3.15–3.67 Å, 4 La at 4.13–4.35 Å
La ×4 at 0.5161 0.6268 0.7500; neighbours 9 As at 3.11–4.05 Å, 5 Ag at 3.30–4.00 Å, 4 La at 4.13–4.35 Å
Ag ×4 at 0.5896 0.5616 0.2500; neighbours 5 As at 2.54–2.86 Å, 5 La at 3.15–4.00 Å
Ag ×4 at 0.7804 0.7500 0.5000; neighbours 4 As at 2.66–2.68 Å, 2 Ag at 2.97 Å, 4 La at 3.21–3.38 Å
As ×8 at 0.2061 0.5082 0.0404; neighbours 2 As at 2.49–2.56 Å, 2 Ag at 2.58–2.86 Å, 4 La at 3.14–3.80 Å
As ×4 at 0.0117 0.6668 0.7500; neighbours 2 Ag at 2.68 Å, 4 La at 3.04–3.16 Å
As ×4 at 0.5076 0.6803 0.2500; neighbours 3 Ag at 2.54–2.66 Å, 5 La at 2.96–4.05 Å
Volume 94.0 Å³ per formula unit, formation energy −3.01 eV per formula unit

---

### MgHg2Fe4O8
Space group P1 (No. 1), 15 atoms in the conventional cell
Cell: a = 5.998 Å, b = 6.388 Å, c = 6.432 Å, α = 119.31 °, β = 90.33 °, γ = 117.44 °
Mg ×1 at 0.5780 0.6727 0.3463; neighbours 4 O at 1.91–2.07 Å
Fe ×1 at 0.9982 0.4959 0.0083; neighbours 6 O at 2.03–2.31 Å
Fe ×1 at 0.0010 0.5070 0.4820; neighbours 6 O at 1.95–2.35 Å
Fe ×1 at 0.0750 0.1122 0.5561; neighbours 5 O at 1.86–2.07 Å
Fe ×1 at 0.5295 0.1199 0.5597; neighbours 5 O at 1.91–2.15 Å
Hg ×1 at 0.2913 0.0665 0.0355; neighbours 4 O at 2.04–2.56 Å
Hg ×1 at 0.6821 0.8434 0.9255; neighbours 4 O at 2.14–2.34 Å
O ×1 at 0.7511 0.4668 0.2495; neighbours 1 Mg at 1.91 Å, 2 Fe at 1.95–2.17 Å, 1 Hg at 2.46 Å
O ×1 at 0.2020 0.4674 0.2372; neighbours 1 Mg at 1.91 Å, 2 Fe at 1.98–2.03 Å, 1 Hg at 2.56 Å
O ×1 at 0.2199 0.9586 0.2890; neighbours 3 Fe at 1.96–2.21 Å, 1 Hg at 2.04 Å
O ×1 at 0.2177 0.9467 0.6710; neighbours 3 Fe at 2.00–2.08 Å, 1 Hg at 2.05 Å
O ×1 at 0.7612 0.0191 0.3176; neighbours 3 Fe at 2.07–2.35 Å, 1 Mg at 2.07 Å, 1 Hg at 2.14 Å
O ×1 at 0.7625 0.0168 0.7001; neighbours 1 Mg at 2.02 Å, 3 Fe at 2.06–2.31 Å, 1 Hg at 2.16 Å
O ×1 at 0.2322 0.5034 0.7267; neighbours 3 Fe at 1.86–2.30 Å, 1 Hg at 2.34 Å
O ×1 at 0.8025 0.5122 0.7496; neighbours 3 Fe at 1.91–2.10 Å, 1 Hg at 2.31 Å
Volume 182.0 Å³ per formula unit, formation energy −19.74 eV per formula unit

---

### Ti2NiPd
Space group Pmm2 (No. 25), 4 atoms in the conventional cell
Cell: a = 2.751 Å, b = 4.441 Å, c = 4.737 Å
Ti ×1 at 0.5000 0.0000 0.7950; neighbours 4 Pd at 2.66 Å, 4 Ni at 2.67–2.81 Å, 6 Ti at 2.75–3.56 Å
Ti ×1 at 0.5000 0.5000 0.2084; neighbours 4 Pd at 2.64–2.84 Å, 4 Ni at 2.66 Å, 6 Ti at 2.75–3.56 Å
Ni ×1 at 0.0000 0.0000 0.3122; neighbours 8 Ti at 2.66–2.81 Å, 2 Ni at 2.75 Å, 2 Pd at 2.83 Å
Pd ×1 at 0.0000 0.5000 0.6843; neighbours 8 Ti at 2.64–2.84 Å, 2 Pd at 2.75 Å, 2 Ni at 2.83 Å
Volume 57.9 Å³ per formula unit, formation energy −1.69 eV per formula unit

---

### Ca2Fe2O5
Space group Ima2 (No. 46), 36 atoms in the conventional cell
Cell: a = 14.678 Å, b = 5.589 Å, c = 5.387 Å
Ca ×8 at 0.8927 0.5255 0.5045; neighbours 8 O at 2.31–2.99 Å
Fe ×4 at 0.5000 0.0000 0.4917; neighbours 6 O at 1.94–2.11 Å
Fe ×4 at 0.7500 0.4328 0.0397; neighbours 4 O at 1.84–1.92 Å
O ×8 at 0.5152 0.2542 0.2423; neighbours 2 Fe at 1.94–1.97 Å, 4 Ca at 2.43–2.60 Å
O ×8 at 0.8594 0.5721 0.9598; neighbours 2 Fe at 1.84–2.11 Å, 3 Ca at 2.31–2.99 Å
O ×4 at 0.7500 0.3776 0.3913; neighbours 2 Fe at 1.91 Å, 2 Ca at 2.33 Å
Volume 110.5 Å³ per formula unit, formation energy −22.14 eV per formula unit

---

### H8N3O6
Space group P1 (No. 1), 17 atoms in the conventional cell
Cell: a = 5.154 Å, b = 5.166 Å, c = 5.365 Å, α = 88.18 °, β = 83.70 °, γ = 89.86 °
H ×1 at 0.3406 0.0084 0.9569; neighbours 1 N at 1.02 Å
H ×1 at 0.3277 0.4980 0.3456; neighbours 1 N at 1.03 Å
H ×1 at 0.3098 0.4916 0.6647; neighbours 1 N at 1.03 Å
H ×1 at 0.5484 0.3308 0.4939; neighbours 1 N at 1.04 Å
H ×1 at 0.5453 0.6619 0.4926; neighbours 1 N at 1.04 Å
H ×1 at 0.6218 0.1740 0.9226; neighbours 1 N at 1.03 Å
H ×1 at 0.6263 0.8532 0.9149; neighbours 1 N at 1.03 Å
H ×1 at 0.5437 0.9992 0.1884; neighbours 1 N at 1.04 Å
N ×1 at 0.1161 0.9930 0.5072; neighbours 2 O at 1.20–1.35 Å
N ×1 at 0.5298 0.0082 0.9961; neighbours 4 H at 1.02–1.04 Å
N ×1 at 0.4327 0.4950 0.4991; neighbours 4 H at 1.03 Å
O ×1 at 0.9336 0.4918 0.0742; neighbours 2 O at 1.34 Å
O ×1 at 0.6683 0.9914 0.4723; neighbours 1 O at 1.42 Å
O ×1 at 0.8069 0.5078 0.8686; neighbours 1 O at 1.34 Å
O ×1 at 0.0450 0.0176 0.7250; neighbours 1 N at 1.20 Å
O ×1 at 0.9276 0.9769 0.3537; neighbours 1 N at 1.35 Å, 1 O at 1.42 Å
O ×1 at 0.1963 0.5013 0.0241; neighbours 1 O at 1.35 Å
Volume 141.9 Å³ per formula unit, formation energy −4.60 eV per formula unit